# Relaxed crystal structures (calculated, from a machine-learned potential, ±0.05 eV per atom)

Rb3FeMo4O15
Space group P2_1/c (No. 14), 92 atoms in the conventional cell
Cell: a = 11.630 Å, b = 13.512 Å, c = 9.717 Å, β = 93.86 °
Rb ×4 at 0.7632 0.9480 0.6815
Rb ×4 at 0.9966 0.1857 0.6037
Rb ×4 at 0.4941 0.3173 0.1135
Fe ×2 at 0.0000 0.5000 0.5000
Fe ×2 at 0.5000 0.5000 0.5000
Mo ×4 at 0.9010 0.4418 0.7782
Mo ×4 at 0.5978 0.4288 0.7996
Mo ×4 at 0.2343 0.3671 0.4442
Mo ×4 at 0.7276 0.3532 0.4946
O ×4 at 0.8880 0.4869 0.9417
O ×4 at 0.9741 0.3321 0.8072
O ×4 at 0.0106 0.5199 0.7052
O ×4 at 0.7409 0.3875 0.7428
O ×4 at 0.8638 0.4246 0.5507
O ×4 at 0.7891 0.5918 0.7267
O ×4 at 0.6207 0.4787 0.9616
O ×4 at 0.5046 0.3314 0.8189
O ×4 at 0.5266 0.5267 0.7010
O ×4 at 0.2756 0.2443 0.4484
O ×4 at 0.3422 0.4436 0.5339
O ×4 at 0.1025 0.3776 0.5289
O ×4 at 0.7210 0.3660 0.3192
O ×4 at 0.7545 0.2305 0.5255
O ×4 at 0.5785 0.3738 0.5428
Volume 380.9 Å³ per formula unit, formation energy -48.00 eV per formula unit

---

CaB2H4
Space group P1 (No. 1), 28 atoms in the conventional cell
Cell: a = 7.391 Å, b = 7.552 Å, c = 8.221 Å, α = 62.90 °, β = 68.23 °, γ = 67.39 °
Ca ×1 at 0.3644 0.9143 0.8246
Ca ×1 at 0.9101 0.7210 0.5015
Ca ×1 at 0.8144 0.1896 0.8658
Ca ×1 at 0.9135 0.6109 0.9698
B ×1 at 0.5769 0.5226 0.9538
B ×1 at 0.9892 0.9486 0.6307
B ×1 at 0.5714 0.5725 0.7462
B ×1 at 0.1536 0.3263 0.6855
B ×1 at 0.7525 0.9904 0.6875
B ×1 at 0.7888 0.8214 0.1936
B ×1 at 0.1320 0.2583 0.9036
B ×1 at 0.0277 0.7713 0.1310
H ×1 at 0.6018 0.3509 0.0748
H ×1 at 0.0893 0.9083 0.7387
H ×1 at 0.5417 0.7417 0.6203
H ×1 at 0.0217 0.3709 0.6059
H ×1 at 0.6561 0.0247 0.5787
H ×1 at 0.6739 0.7564 0.1745
H ×1 at 0.2794 0.1878 0.9684
H ×1 at 0.1233 0.8373 0.1748
H ×1 at 0.5488 0.6440 0.0267
H ×1 at 0.0953 0.9398 0.4793
H ×1 at 0.5970 0.4445 0.6834
H ×1 at 0.3170 0.3087 0.5756
H ×1 at 0.6422 0.9920 0.8415
H ×1 at 0.6919 0.9356 0.2816
H ×1 at 0.9782 0.2551 0.0313
H ×1 at 0.1478 0.6550 0.0508
Volume 91.6 Å³ per formula unit, formation energy -1.65 eV per formula unit

---

Li3CoMn3O8
Space group P-1 (No. 2), 30 atoms in the conventional cell
Cell: a = 5.712 Å, b = 5.714 Å, c = 10.027 Å, α = 75.45 °, β = 75.21 °, γ = 61.13 °
Li ×2 at 0.2453 0.2429 0.7542
Li ×2 at 0.7530 0.2670 0.7456
Li ×2 at 0.2314 0.7582 0.7521
Mn ×1 at 0.0000 0.5000 0.5000
Mn ×1 at 0.5000 0.0000 0.5000
Mn ×1 at 0.5000 0.5000 0.0000
Mn ×1 at 0.5000 0.0000 0.0000
Mn ×1 at 0.0000 0.5000 0.0000
Mn ×1 at 0.0000 0.0000 0.5000
Co ×1 at 0.0000 0.0000 0.0000
Co ×1 at 0.5000 0.5000 0.5000
O ×2 at 0.3501 0.4023 0.8838
O ×2 at 0.8891 0.8882 0.3755
O ×2 at 0.9019 0.3481 0.8877
O ×2 at 0.3652 0.8598 0.3957
O ×2 at 0.8676 0.8599 0.8967
O ×2 at 0.3652 0.3649 0.3964
O ×2 at 0.3601 0.8674 0.8976
O ×2 at 0.8619 0.3623 0.3969
Volume 136.9 Å³ per formula unit, formation energy -29.78 eV per formula unit

---

MgCu4H6Cl2O6
Space group P1 (No. 1), 19 atoms in the conventional cell
Cell: a = 5.971 Å, b = 6.376 Å, c = 6.564 Å, α = 61.43 °, β = 68.00 °, γ = 73.49 °
Mg ×1 at 0.0025 0.0298 0.9920
Cu ×1 at 0.4357 0.4705 0.5333
Cu ×1 at 0.4937 0.5063 0.9910
Cu ×1 at 0.9801 0.5433 0.4818
Cu ×1 at 0.4917 0.0019 0.4878
H ×1 at 0.4247 0.0447 0.8283
H ×1 at 0.7712 0.3190 0.2499
H ×1 at 0.3035 0.7705 0.1992
H ×1 at 0.6663 0.7996 0.2254
H ×1 at 0.2012 0.7041 0.7548
H ×1 at 0.7184 0.2541 0.7712
Cl ×1 at 0.1636 0.1783 0.2046
Cl ×1 at 0.8209 0.8420 0.8126
O ×1 at 0.2184 0.6895 0.1630
O ×1 at 0.3107 0.1145 0.7327
O ×1 at 0.5947 0.3359 0.2887
O ×1 at 0.7904 0.3453 0.8085
O ×1 at 0.7342 0.8797 0.2772
O ×1 at 0.3781 0.6711 0.6981
Volume 201.8 Å³ per formula unit, formation energy -21.22 eV per formula unit